## Relaxed crystal structures (calculated, ±0.05 eV/atom)

### Er4Cu5P7
Space group Cm (No. 8), 32 atoms in the conventional cell
Cell: a = 7.443 Å, b = 7.385 Å, c = 10.160 Å, β = 109.98 °
Er ×4 at 0.1284 0.2587 0.2343; neighbours 7 P at 2.78–2.91 Å, 5 Cu at 2.94–3.18 Å, 4 Er at 3.56–3.82 Å
Er ×2 at 0.6310 0.5000 0.7619; neighbours 7 P at 2.78–2.88 Å, 5 Cu at 3.05–3.17 Å, 4 Er at 3.60–3.84 Å
Er ×2 at 0.1182 0.5000 0.7689; neighbours 7 P at 2.79–2.98 Å, 5 Cu at 2.89–3.22 Å, 4 Er at 3.60–3.84 Å
Cu ×2 at 0.7527 0.5000 0.5012; neighbours 4 P at 2.40–2.43 Å, 4 Cu at 2.62 Å, 4 Er at 3.08–3.18 Å
Cu ×2 at 0.2504 0.5000 0.4979; neighbours 4 P at 2.39–2.45 Å, 4 Cu at 2.62 Å, 4 Er at 3.08–3.22 Å
Cu ×4 at 0.0016 0.2502 0.4998; neighbours 4 P at 2.41–2.42 Å, 4 Cu at 2.62 Å, 4 Er at 3.11–3.16 Å
Cu ×2 at 0.4737 0.5000 0.0026; neighbours 4 P at 2.47–2.82 Å, 4 Er at 2.89–3.05 Å
P ×4 at 0.8274 0.7549 0.6620; neighbours 4 Cu at 2.39–2.43 Å, 4 Er at 2.78–2.84 Å
P ×2 at 0.4317 0.5000 0.3365; neighbours 4 Cu at 2.40–2.45 Å, 4 Er at 2.78–2.81 Å
P ×2 at 0.9218 0.5000 0.3380; neighbours 4 Cu at 2.40–2.43 Å, 4 Er at 2.79–2.82 Å
P ×2 at 0.9630 0.5000 0.9966; neighbours 2 P at 2.26 Å, 4 Er at 2.79–2.92 Å
P ×4 at 0.7715 0.2648 0.0019; neighbours 1 P at 2.26 Å, 2 Cu at 2.47–2.82 Å, 4 Er at 2.88–2.98 Å
Volume 262.5 Å³ per formula unit, formation energy -0.944 eV/atom

---

### Er5CuPb3
Space group P6_3/mcm (No. 193), 18 atoms in the conventional cell
Cell: a = 9.000 Å, c = 6.497 Å
Er ×6 at 0.0000 0.7425 0.7500; neighbours 2 Cu at 2.83 Å, 5 Pb at 3.08–3.46 Å, 10 Er at 3.76–4.01 Å
Er ×4 at 0.6667 0.3333 0.5000; neighbours 6 Pb at 3.22 Å, 8 Er at 3.25–3.76 Å
Cu ×2 at 0.0000 0.0000 0.5000; neighbours 6 Er at 2.83 Å, 2 Cu at 3.25 Å
Pb ×6 at 0.0000 0.3883 0.7500; neighbours 9 Er at 3.08–3.46 Å
Volume 227.9 Å³ per formula unit, formation energy -0.647 eV/atom
Same arrangement of atoms: Hf5CuSb3, Hf5CuSn3, Nd5CuBi3, Zr5ZnSn3

---

### ErCuPb
Space group P6_3mc (No. 186), 6 atoms in the conventional cell
Cell: a = 4.510 Å, c = 7.228 Å
Er ×2 at 0.0000 0.0000 0.0073; neighbours 6 Cu at 2.91–3.49 Å, 6 Pb at 3.08–3.26 Å, 8 Er at 3.61–4.51 Å
Cu ×2 at 0.6667 0.3333 0.3291; neighbours 4 Pb at 2.69–2.94 Å, 6 Er at 2.91–3.49 Å
Pb ×2 at 0.3333 0.6667 0.2356; neighbours 4 Cu at 2.69–2.94 Å, 6 Er at 3.08–3.26 Å
Volume 63.7 Å³ per formula unit, formation energy -0.563 eV/atom
Same arrangement of atoms: UAuSn, TbCuPb, HoZnIn, GdZnIn

---

### Cu6Pb9Er20S42
Space group P1 (No. 1), 77 atoms in the conventional cell
Cell: a = 8.713 Å, b = 14.230 Å, c = 15.435 Å, α = 101.98 °, β = 105.17 °, γ = 101.98 °
Er: neighbours 6 to 7 S at 2.59–3.06 Å
Cu: neighbours 4 S at 2.29–2.38 Å
Pb: neighbours 7 to 8 S at 2.73–3.55 Å
S: neighbours 2 to 4 Er at 2.59–3.06 Å, 0 to 3 Pb at 2.73–3.55 Å, 0 to 2 Cu at 2.29–2.38 Å
Volume 1735.7 Å³ per formula unit, formation energy -1.714 eV/atom